## Relaxed crystal structure (computed, ±0.7 kcal/mol per atom)

CaSeO4
Space group P2_1/c (No. 14), 24 atoms in the conventional cell
Cell: a = 6.860 Å, b = 5.988 Å, c = 9.612 Å, β = 121.42 °
Ca ×4 at 0.3024 0.6407 0.1365
Se ×4 at 0.2694 0.2032 0.9444
O ×4 at 0.3244 0.1871 0.7985
O ×4 at 0.4983 0.1867 0.6038
O ×4 at 0.7959 0.4631 0.5150
O ×4 at 0.0690 0.3868 0.9028
Volume 84.2 Å³ per formula unit, formation energy -264 kcal/mol

---

## Relaxed crystal structures (±0.03 eV per atom)

Ca2Se3O8
Space group P-1 (No. 2), 26 atoms in the conventional cell
Cell: a = 5.489 Å, b = 8.171 Å, c = 8.675 Å, α = 92.63 °, β = 95.99 °, γ = 97.31 °
Ca ×2 at 0.2923 0.1612 0.9614; neighbours 7 O at 2.30–2.53 Å
Ca ×2 at 0.2419 0.9562 0.3479; neighbours 8 O at 2.39–2.58 Å
Se ×2 at 0.8240 0.1920 0.2392; neighbours 3 O at 1.68–1.70 Å
Se ×2 at 0.2261 0.5559 0.1828; neighbours 3 O at 1.64–1.85 Å
Se ×2 at 0.2765 0.3260 0.5795; neighbours 3 O at 1.67–1.79 Å
O ×2 at 0.5478 0.8120 0.4788; neighbours 1 Se at 1.67 Å, 2 Ca at 2.39–2.45 Å
O ×2 at 0.8673 0.7642 0.2806; neighbours 1 Se at 1.67 Å, 2 Ca at 2.33–2.42 Å
O ×2 at 0.4965 0.4798 0.6896; neighbours 2 Se at 1.79–1.85 Å
O ×2 at 0.6833 0.2534 0.8679; neighbours 1 Se at 1.67 Å, 2 Ca at 2.42–2.58 Å
O ×2 at 0.7492 0.5712 0.9644; neighbours 1 Se at 1.64 Å, 1 Ca at 2.30 Å
O ×2 at 0.0880 0.8708 0.5843; neighbours 1 Se at 1.68 Å, 2 Ca at 2.40–2.53 Å
O ×2 at 0.4517 0.9249 0.8210; neighbours 1 Se at 1.70 Å, 3 Ca at 2.42–2.53 Å
O ×2 at 0.9915 0.9164 0.8603; neighbours 1 Se at 1.70 Å, 3 Ca at 2.36–2.49 Å
Volume 191.6 Å³ per formula unit, formation energy -24.25 eV per formula unit

---

CaSeO3
Space group Pnma (No. 62), 20 atoms in the conventional cell
Cell: a = 6.393 Å, b = 8.297 Å, c = 5.359 Å
Ca ×4 at 0.0000 0.5000 0.5000; neighbours 6 O at 2.34–2.41 Å
Se ×4 at 0.5279 0.2500 0.5161; neighbours 3 O at 1.70 Å
O ×4 at 0.9194 0.7500 0.7058; neighbours 1 Se at 1.70 Å, 2 Ca at 2.41 Å
O ×8 at 0.6709 0.0925 0.6273; neighbours 1 Se at 1.70 Å, 2 Ca at 2.34–2.40 Å
Volume 71.1 Å³ per formula unit, formation energy -10.64 eV per formula unit

---

CaSeO4
Space group P2_1/c (No. 14), 24 atoms in the conventional cell
Cell: a = 7.643 Å, b = 6.465 Å, c = 7.838 Å, β = 107.62 °
Ca ×4 at 0.0804 0.3485 0.8396; neighbours 7 O at 2.28–2.61 Å
Se ×4 at 0.2755 0.8527 0.0091; neighbours 3 O at 1.67–1.72 Å
O ×4 at 0.2437 0.9860 0.1800; neighbours 1 Se at 1.67 Å, 1 Ca at 2.28 Å
O ×4 at 0.1994 0.0183 0.8346; neighbours 1 Se at 1.70 Å, 2 Ca at 2.33–2.42 Å
O ×4 at 0.0885 0.6914 0.9546; neighbours 1 Se at 1.72 Å, 3 Ca at 2.37–2.49 Å
O ×4 at 0.3657 0.3238 0.1247; neighbours 1 Ca at 2.61 Å
Volume 92.3 Å³ per formula unit, formation energy -8.09 eV per formula unit

---

CaSe2O5
Space group Pbca (No. 61), 64 atoms in the conventional cell
Cell: a = 6.448 Å, b = 14.432 Å, c = 10.135 Å
Ca ×8 at 0.0589 0.9079 0.8590; neighbours 7 O at 2.35–2.51 Å
Se ×8 at 0.3900 0.2298 0.6365; neighbours 3 O at 1.65–1.85 Å
Se ×8 at 0.3573 0.0861 0.8784; neighbours 3 O at 1.67–1.81 Å
O ×8 at 0.2524 0.3193 0.6938; neighbours 1 Se at 1.67 Å, 2 Ca at 2.43 Å
O ×8 at 0.2864 0.2074 0.4913; neighbours 1 Se at 1.65 Å, 1 Ca at 2.36 Å
O ×8 at 0.4103 0.9792 0.8262; neighbours 1 Se at 1.67 Å, 2 Ca at 2.35–2.51 Å
O ×8 at 0.7592 0.3655 0.2736; neighbours 2 Se at 1.81–1.85 Å
O ×8 at 0.1256 0.4348 0.4445; neighbours 1 Se at 1.67 Å, 2 Ca at 2.35–2.47 Å
Volume 117.9 Å³ per formula unit, formation energy -13.39 eV per formula unit